## Crystal structures (calculated, ±0.03 eV per atom)

### Cs2CuBiF6
Space group Fm-3m (No. 225), 40 atoms in the conventional cell
Cell: a = 9.012 Å
Cs ×8; neighbours 12 F at 3.19 Å
Cu ×4; neighbours 6 F at 2.25 Å
Bi ×4; neighbours 6 F at 2.25 Å
F ×24; neighbours 1 Cu at 2.25 Å, 1 Bi at 2.25 Å, 4 Cs at 3.19 Å
Volume 183.0 Å³ per formula unit, formation energy -23.86 eV per formula unit
Same arrangement of atoms: Rb2HgSbI6, Sr2MgWO6, K2InAsI6, Sr2PrGeO6

---

### Cs3BiF6
Space group Fm-3m (No. 225), 40 atoms in the conventional cell
Cell: a = 10.002 Å
Cs ×8; neighbours 12 F at 3.55 Å
Cs ×4; neighbours 6 F at 2.76 Å
Bi ×4; neighbours 6 F at 2.24 Å
F ×24; neighbours 1 Bi at 2.24 Å, 5 Cs at 2.76–3.55 Å
Volume 250.1 Å³ per formula unit, formation energy -26.93 eV per formula unit
Same arrangement of atoms: K3TmCl6, K3ErCl6, K3ScF6, Rb3SbI6

---

### CsBiF6
Space group R-3 (No. 148), 24 atoms in the conventional cell
Cell: a = 7.867 Å, c = 8.056 Å
Cs ×3; neighbours 12 F at 3.07–3.27 Å
Bi ×3; neighbours 6 F at 1.98 Å
F ×18; neighbours 1 Bi at 1.98 Å, 2 Cs at 3.07–3.27 Å
Volume 143.9 Å³ per formula unit, formation energy -18.18 eV per formula unit
Same arrangement of atoms: RbAsF6, RbBiF6, RbSbF6

---

### Cs2HgBiF6
Space group Fm-3m (No. 225), 40 atoms in the conventional cell
Cell: a = 9.491 Å
Cs ×8; neighbours 12 F at 3.36 Å
Hg ×4; neighbours 6 F at 2.51 Å
Bi ×4; neighbours 6 F at 2.24 Å
F ×24; neighbours 1 Bi at 2.24 Å, 1 Hg at 2.51 Å, 4 Cs at 3.36 Å
Volume 213.7 Å³ per formula unit, formation energy -22.48 eV per formula unit
Same arrangement of atoms: CaEu2WO6, Ba2YOsO6, K2YAuI6, Sr2CeSnO6

---

### Cs2InBiF6
Space group Fm-3m (No. 225), 40 atoms in the conventional cell
Cell: a = 9.618 Å
Cs ×8; neighbours 12 F at 3.40 Å
In ×4; neighbours 6 F at 2.57 Å
Bi ×4; neighbours 6 F at 2.24 Å
F ×24; neighbours 1 Bi at 2.24 Å, 1 In at 2.57 Å, 4 Cs at 3.40 Å
Volume 222.5 Å³ per formula unit, formation energy -24.56 eV per formula unit
Same arrangement of atoms: Cs2LiTmCl6, Sr2NdMnO6, K2TlAuF6, Cs2KMoCl6

---

### Cs2KBiF6
Space group Fm-3m (No. 225), 40 atoms in the conventional cell
Cell: a = 9.504 Å
Cs ×8; neighbours 12 F at 3.36 Å
K ×4; neighbours 6 F at 2.51 Å
Bi ×4; neighbours 6 F at 2.24 Å
F ×24; neighbours 1 Bi at 2.24 Å, 1 K at 2.51 Å, 4 Cs at 3.36 Å
Volume 214.6 Å³ per formula unit, formation energy -27.60 eV per formula unit
Same arrangement of atoms: Cs2LiTaBr6, Rb2TlSbCl6, Rb2NaCeCl6, Ba2InNbO6

---

### CsRb2BiF6
Space group Fm-3m (No. 225), 40 atoms in the conventional cell
Cell: a = 9.962 Å
Cs ×4; neighbours 6 F at 2.75 Å
Rb ×8; neighbours 12 F at 3.53 Å
Bi ×4; neighbours 6 F at 2.23 Å
F ×24; neighbours 1 Bi at 2.23 Å, 1 Cs at 2.75 Å, 4 Rb at 3.53 Å
Volume 247.2 Å³ per formula unit, formation energy -26.16 eV per formula unit
Same arrangement of atoms: K2InAsI6, CsK2VF6, K2LiPrBr6, Rb2CoHgF6

---

### Cs2RbBiF6
Space group Fm-3m (No. 225), 40 atoms in the conventional cell
Cell: a = 9.722 Å
Cs ×8; neighbours 12 F at 3.44 Å
Rb ×4; neighbours 6 F at 2.63 Å
Bi ×4; neighbours 6 F at 2.24 Å
F ×24; neighbours 1 Bi at 2.24 Å, 1 Rb at 2.63 Å, 4 Cs at 3.44 Å
Volume 229.7 Å³ per formula unit, formation energy -27.29 eV per formula unit
Same arrangement of atoms: K2NaYCl6, Eu2YSbO6, Ca2DyMnO6, Cs2ScAuBr6